Relaxed crystal structures (calculated, ±1.2 kcal/mol per atom)

### MgSb
Space group Amm2 (No. 38), 12 atoms in the conventional cell
Cell: a = 4.303 Å, b = 4.569 Å, c = 14.921 Å
Mg ×2 at 0.5000 0.0000 0.6938; neighbours 6 Sb at 2.94–3.32 Å, 4 Mg at 3.14 Å
Mg ×2 at 0.0000 0.0000 0.8811; neighbours 8 Sb at 3.12–3.42 Å
Mg ×2 at 0.0000 0.5000 0.6891; neighbours 6 Sb at 2.88–3.18 Å, 4 Mg at 3.14 Å
Sb ×2 at 0.5000 0.5000 0.5326; neighbours 6 Mg at 3.12–3.32 Å, 4 Sb at 3.15 Å
Sb ×2 at 0.5000 0.5000 0.8177; neighbours 8 Mg at 2.88–3.28 Å
Sb ×2 at 0.0000 0.0000 0.5519; neighbours 6 Mg at 3.02–3.42 Å, 4 Sb at 3.15 Å
Volume 48.9 Å³ per formula unit, formation energy -10 kcal/mol

### MgSb2
Space group Cm (No. 8), 12 atoms in the conventional cell
Cell: a = 17.420 Å, b = 4.053 Å, c = 4.536 Å, β = 98.66 °
Mg ×2 at 0.4749 0.5000 0.5529; neighbours 6 Sb at 2.91–3.07 Å
Mg ×2 at 0.6394 0.0000 0.4567; neighbours 6 Sb at 2.89–3.05 Å
Sb ×2 at 0.8061 0.5000 0.9574; neighbours 6 Sb at 2.85–3.25 Å
Sb ×2 at 0.6295 0.5000 0.9508; neighbours 5 Mg at 3.01–3.05 Å, 1 Sb at 3.07 Å
Sb ×2 at 0.4847 0.0000 0.0649; neighbours 5 Mg at 3.00–3.07 Å, 1 Sb at 3.07 Å
Sb ×2 at 0.8068 0.0000 0.5172; neighbours 4 Sb at 2.85–3.25 Å, 2 Mg at 2.89–2.91 Å
Volume 79.2 Å³ per formula unit, formation energy -11 kcal/mol

### Mg2Sb
Space group I4/mcm (No. 140), 12 atoms in the conventional cell
Cell: a = 6.164 Å, c = 7.952 Å
Mg ×8 at 0.6967 0.8033 0.5000; neighbours 4 Sb at 2.99 Å, 5 Mg at 3.15–3.43 Å
Sb ×4 at 0.5000 0.5000 0.2500; neighbours 8 Mg at 2.99 Å
Volume 75.5 Å³ per formula unit, formation energy -16 kcal/mol

Relaxed crystal structures (±5 kJ/mol per atom)

Mg3Sb
Space group P-6m2 (No. 187), 4 atoms in the conventional cell
Cell: a = 3.334 Å, c = 9.853 Å
Mg ×1 at 0.0000 0.0000 0.0000; neighbours 12 Mg at 3.14–3.33 Å
Mg ×2 at 0.6667 0.3333 0.7486; neighbours 3 Sb at 3.11 Å, 9 Mg at 3.14–3.33 Å
Sb ×1 at 0.0000 0.0000 0.5000; neighbours 6 Mg at 3.11 Å, 6 Sb at 3.33 Å
Volume 94.8 Å³ per formula unit, formation energy −4 kJ/mol

---

Mg5Sb
Space group Amm2 (No. 38), 12 atoms in the conventional cell
Cell: a = 5.167 Å, b = 3.296 Å, c = 16.187 Å
Mg ×2 at 0.0000 0.0000 0.9996; neighbours 12 Mg at 3.13–3.30 Å
Mg ×2 at 0.0000 0.0000 0.6673; neighbours 8 Mg at 3.18–3.30 Å, 4 Sb at 3.20 Å
Mg ×2 at 0.0000 0.5000 0.8354; neighbours 10 Mg at 3.13–3.30 Å, 2 Sb at 3.15 Å
Mg ×2 at 0.5000 0.0000 0.8881; neighbours 2 Sb at 3.13 Å, 10 Mg at 3.14–3.30 Å
Mg ×2 at 0.5000 0.0000 0.5529; neighbours 10 Mg at 3.14–3.30 Å, 2 Sb at 3.22 Å
Sb ×2 at 0.5000 0.5000 0.7238; neighbours 10 Mg at 3.13–3.22 Å, 2 Sb at 3.30 Å
Volume 137.8 Å³ per formula unit, formation energy −33 kJ/mol

---

Mg2Sb
Space group Cmcm (No. 63), 12 atoms in the conventional cell
Cell: a = 3.322 Å, b = 15.554 Å, c = 5.705 Å
Mg ×4 at 0.5000 0.9603 0.2500; neighbours 2 Sb at 2.89 Å, 6 Mg at 3.11–3.32 Å
Mg ×4 at 0.5000 0.6389 0.2500; neighbours 4 Sb at 2.97–3.11 Å, 4 Mg at 3.24–3.32 Å
Sb ×4 at 0.0000 0.8083 0.2500; neighbours 6 Mg at 2.89–3.11 Å, 2 Sb at 3.32 Å
Volume 73.7 Å³ per formula unit, formation energy −31 kJ/mol

---

MgSb
Space group Cm (No. 8), 12 atoms in the conventional cell
Cell: a = 11.899 Å, b = 3.248 Å, c = 7.720 Å, β = 99.33 °
Mg ×2 at 0.4636 0.5000 0.9793; neighbours 5 Sb at 3.01–3.27 Å, 5 Mg at 3.10–3.25 Å
Mg ×2 at 0.0489 0.0000 0.6207; neighbours 6 Sb at 3.01–3.36 Å, 6 Mg at 3.10–3.25 Å
Mg ×2 at 0.3213 0.0000 0.6621; neighbours 5 Sb at 3.05–3.37 Å, 7 Mg at 3.19–3.25 Å
Sb ×2 at 0.4492 0.0000 0.3038; neighbours 3 Sb at 2.94–3.25 Å, 5 Mg at 3.01–3.37 Å
Sb ×2 at 0.1992 0.5000 0.3533; neighbours 3 Sb at 2.94–3.25 Å, 4 Mg at 3.05–3.36 Å
Sb ×2 at 0.1850 0.5000 0.9141; neighbours 7 Mg at 3.03–3.27 Å, 2 Sb at 3.25 Å
Volume 49.1 Å³ per formula unit, formation energy −19 kJ/mol

---

MgSb
Space group R-3m (No. 166), 6 atoms in the conventional cell
Cell: a = 3.803 Å, c = 11.830 Å
Mg ×3 at 0.3333 0.6667 0.6667; neighbours 6 Sb at 2.95 Å
Sb ×3 at 0.0000 0.0000 0.5000; neighbours 6 Mg at 2.95 Å
Volume 49.4 Å³ per formula unit, formation energy −52 kJ/mol

---

Mg3Sb2
Space group Ia-3 (No. 206), 80 atoms in the conventional cell
Cell: a = 13.228 Å
Mg ×48 at 0.1223 0.8840 0.1407; neighbours 4 Sb at 2.80–2.91 Å, 4 Mg at 3.49 Å
Sb ×8 at 0.2500 0.7500 0.2500; neighbours 6 Mg at 2.84 Å
Sb ×24 at 0.2500 0.4834 0.0000; neighbours 6 Mg at 2.80–2.91 Å
Volume 144.7 Å³ per formula unit, formation energy −244 kJ/mol